## Relaxed crystal structures (computed, ±0.07 eV per atom)

### MgTmPt2
Space group Fm-3m (No. 225), 16 atoms in the conventional cell
Cell: a = 6.588 Å
Tm ×4 at 0.0000 0.0000 0.5000; neighbours 8 Pt at 2.85 Å, 6 Mg at 3.29 Å, 12 Tm at 4.66 Å
Mg ×4 at 0.0000 0.0000 0.0000; neighbours 8 Pt at 2.85 Å, 6 Tm at 3.29 Å
Pt ×8 at 0.2500 0.7500 0.2500; neighbours 4 Mg at 2.85 Å, 4 Tm at 2.85 Å, 6 Pt at 3.29 Å
Volume 71.5 Å³ per formula unit, formation energy -3.95 eV per formula unit

---

### MgYPt2
Space group Fm-3m (No. 225), 16 atoms in the conventional cell
Cell: a = 6.642 Å
Y ×4 at 0.0000 0.0000 0.0000; neighbours 8 Pt at 2.88 Å, 6 Mg at 3.32 Å, 12 Y at 4.70 Å
Mg ×4 at 0.0000 0.5000 0.0000; neighbours 8 Pt at 2.88 Å, 6 Y at 3.32 Å
Pt ×8 at 0.7500 0.7500 0.2500; neighbours 4 Y at 2.88 Å, 4 Mg at 2.88 Å, 6 Pt at 3.32 Å
Volume 73.3 Å³ per formula unit, formation energy -3.77 eV per formula unit

---

### MgYb7Pt4
Space group Pm (No. 6), 12 atoms in the conventional cell
Cell: a = 7.448 Å, b = 4.335 Å, c = 8.826 Å, β = 90.34 °
Yb ×1 at 0.5280 0.0000 0.1724; neighbours 5 Pt at 3.06–3.25 Å, 11 Yb at 3.38–4.34 Å, 1 Mg at 3.55 Å
Yb ×1 at 0.0203 0.0000 0.3381; neighbours 5 Pt at 3.05–3.32 Å, 1 Mg at 3.44 Å, 11 Yb at 3.44–4.34 Å
Yb ×1 at 0.4789 0.5000 0.8204; neighbours 5 Pt at 3.03–3.22 Å, 2 Mg at 3.38 Å, 10 Yb at 3.44–4.34 Å
Yb ×1 at 0.9615 0.5000 0.6674; neighbours 5 Pt at 3.00–3.18 Å, 2 Mg at 3.33 Å, 10 Yb at 3.46–4.34 Å
Yb ×1 at 0.1461 0.0000 0.9320; neighbours 4 Pt at 2.85–2.94 Å, 10 Yb at 3.31–4.34 Å
Yb ×1 at 0.3607 0.5000 0.4370; neighbours 4 Pt at 2.82–2.88 Å, 2 Mg at 3.22 Å, 8 Yb at 3.43–4.34 Å
Yb ×1 at 0.8527 0.5000 0.0689; neighbours 4 Pt at 2.89–2.95 Å, 10 Yb at 3.31–4.34 Å
Mg ×1 at 0.6452 0.0000 0.5629; neighbours 4 Pt at 2.77–2.87 Å, 8 Yb at 3.22–3.55 Å
Pt ×1 at 0.7589 0.0000 0.8670; neighbours 1 Mg at 2.81 Å, 8 Yb at 2.89–3.21 Å
Pt ×1 at 0.2678 0.0000 0.6251; neighbours 8 Yb at 2.82–3.18 Å, 1 Mg at 2.87 Å
Pt ×1 at 0.2430 0.5000 0.1251; neighbours 9 Yb at 2.85–3.32 Å
Pt ×1 at 0.7368 0.5000 0.3838; neighbours 2 Mg at 2.77 Å, 7 Yb at 2.84–3.25 Å
Volume 285.0 Å³ per formula unit, formation energy -9.13 eV per formula unit

---

### Mg2PtZn
Space group Fm-3m (No. 225), 16 atoms in the conventional cell
Cell: a = 6.347 Å
Mg ×8 at 0.2500 0.2500 0.2500; neighbours 4 Pt at 2.75 Å, 4 Zn at 2.75 Å, 6 Mg at 3.17 Å
Zn ×4 at 0.0000 0.5000 0.5000; neighbours 8 Mg at 2.75 Å, 6 Pt at 3.17 Å
Pt ×4 at 0.5000 0.0000 0.0000; neighbours 8 Mg at 2.75 Å, 6 Zn at 3.17 Å
Volume 63.9 Å³ per formula unit, formation energy -1.90 eV per formula unit

---

### MgPtZn2
Space group Fm-3m (No. 225), 16 atoms in the conventional cell
Cell: a = 6.181 Å
Mg ×4 at 0.5000 0.5000 0.5000; neighbours 8 Zn at 2.68 Å, 6 Pt at 3.09 Å
Zn ×8 at 0.7500 0.7500 0.2500; neighbours 4 Pt at 2.68 Å, 4 Mg at 2.68 Å
Pt ×4 at 0.5000 0.0000 0.5000; neighbours 8 Zn at 2.68 Å, 6 Mg at 3.09 Å
Volume 59.0 Å³ per formula unit, formation energy -1.84 eV per formula unit

---

### MgZrPt2
Space group Fm-3m (No. 225), 16 atoms in the conventional cell
Cell: a = 6.474 Å
Mg ×4 at 0.0000 0.0000 0.5000; neighbours 8 Pt at 2.80 Å, 6 Zr at 3.24 Å
Zr ×4 at 0.5000 0.0000 0.5000; neighbours 8 Pt at 2.80 Å, 6 Mg at 3.24 Å
Pt ×8 at 0.7500 0.2500 0.7500; neighbours 4 Mg at 2.80 Å, 4 Zr at 2.80 Å, 6 Pt at 3.24 Å
Volume 67.8 Å³ per formula unit, formation energy -3.69 eV per formula unit

---

### Mg3Pu
Space group Fm-3m (No. 225), 16 atoms in the conventional cell
Cell: a = 7.282 Å
Pu ×4 at 0.0000 0.0000 0.0000; neighbours 14 Mg at 3.15–3.64 Å
Mg ×8 at 0.2500 0.7500 0.7500; neighbours 4 Mg at 3.15 Å, 4 Pu at 3.15 Å
Mg ×4 at 0.0000 0.5000 0.0000; neighbours 8 Mg at 3.15 Å, 6 Pu at 3.64 Å
Volume 96.5 Å³ per formula unit, formation energy 0.02 eV per formula unit

---

### MgPu3
Space group P6_3/mmc (No. 194), 8 atoms in the conventional cell
Cell: a = 6.699 Å, c = 5.468 Å
Pu ×6 at 0.3356 0.1678 0.7500; neighbours 8 Pu at 3.33–3.37 Å, 4 Mg at 3.34 Å
Mg ×2 at 0.3333 0.6667 0.7500; neighbours 12 Pu at 3.34 Å
Volume 106.3 Å³ per formula unit, formation energy 0.18 eV per formula unit

* * *

MgPu2
Space group Fm-3m (No. 225), 12 atoms in the conventional cell
Cell: a = 7.254 Å
Pu ×8 at 0.2500 0.7500 0.7500; neighbours 4 Mg at 3.14 Å, 6 Pu at 3.63 Å
Mg ×4 at 0.5000 0.5000 0.0000; neighbours 8 Pu at 3.14 Å
Volume 95.4 Å³ per formula unit, formation energy 1.66 eV per formula unit

---

RbMg15
Space group P-6m2 (No. 187), 16 atoms in the conventional cell
Cell: a = 6.573 Å, c = 10.658 Å
Rb ×1 at 0.0000 0.0000 0.5000; neighbours 12 Mg at 3.29–3.44 Å
Mg ×1 at 0.0000 0.0000 0.0000; neighbours 12 Mg at 3.17–3.29 Å
Mg ×3 at 0.0099 0.5050 0.5000; neighbours 10 Mg at 3.19–3.38 Å, 2 Rb at 3.29 Å
Mg ×3 at 0.9935 0.4967 0.0000; neighbours 12 Mg at 3.13–3.35 Å
Mg ×6 at 0.1712 0.3425 0.2345; neighbours 11 Mg at 3.13–3.38 Å, 1 Rb at 3.44 Å
Mg ×2 at 0.6667 0.3333 0.2578; neighbours 12 Mg at 3.24–3.32 Å
Volume 398.8 Å³ per formula unit, formation energy 2.18 eV per formula unit